# Crystal structures (computed, from a machine-learned potential, ±0.03 eV/atom)

InTaS2
Space group P-6m2 (No. 187), 4 atoms in the conventional cell
Cell: a = 3.277 Å, c = 8.693 Å
Ta ×1 at 0.6667 0.3333 0.0000; neighbours 6 S at 2.46 Å
In ×1 at 0.3333 0.6667 0.5000; neighbours 2 S at 2.78 Å
S ×2 at 0.3333 0.6667 0.1800; neighbours 3 Ta at 2.46 Å, 1 In at 2.78 Å
Volume 80.9 Å³ per formula unit, formation energy -0.999 eV/atom
Same arrangement of atoms: InNbSe2, InTaSe2

In2Ta3S6
Space group R32 (No. 155), 33 atoms in the conventional cell
Cell: a = 5.754 Å, c = 23.637 Å
Ta ×6 at 0.6667 0.3333 0.0002; neighbours 6 S at 2.46 Å
Ta ×3 at 0.0000 0.0000 0.0000; neighbours 6 S at 2.47 Å
In ×6 at 0.6667 0.3333 0.1673; neighbours 6 S at 3.05–3.07 Å
S ×18 at 0.0020 0.3355 0.2675; neighbours 3 Ta at 2.46 Å, 2 In at 3.05–3.07 Å
Volume 225.9 Å³ per formula unit, formation energy -1.059 eV/atom

Tb3In5S12
Space group P2_1/m (No. 11), 40 atoms in the conventional cell
Cell: a = 10.854 Å, b = 3.861 Å, c = 21.108 Å, β = 96.31 °
Tb ×2 at 0.2861 0.7500 0.2849; neighbours 8 S at 2.76–3.04 Å
Tb ×2 at 0.0885 0.7500 0.7663; neighbours 8 S at 2.81–2.95 Å
Tb ×2 at 0.9707 0.7500 0.5884; neighbours 7 S at 2.71–2.82 Å
In ×2 at 0.1641 0.7500 0.1128; neighbours 6 S at 2.51–2.81 Å
In ×2 at 0.6504 0.2500 0.5266; neighbours 6 S at 2.51–2.70 Å
In ×2 at 0.5425 0.2500 0.1727; neighbours 6 S at 2.54–2.71 Å
In ×2 at 0.3528 0.2500 0.6672; neighbours 6 S at 2.52–2.70 Å
In ×2 at 0.2432 0.2500 0.9426; neighbours 5 S at 2.45–3.45 Å
S ×2 at 0.3907 0.7500 0.1570; neighbours 3 In at 2.53 Å, 1 Tb at 3.04 Å
S ×2 at 0.1313 0.2500 0.0370; neighbours 3 In at 2.45–2.51 Å
S ×2 at 0.0621 0.2500 0.8608; neighbours 2 In at 2.47–2.58 Å, 2 Tb at 2.81 Å
S ×2 at 0.6164 0.2500 0.0600; neighbours 3 In at 2.46–2.59 Å
S ×2 at 0.2794 0.2500 0.3875; neighbours 2 In at 2.70 Å, 3 Tb at 2.82–2.91 Å
S ×2 at 0.1626 0.2500 0.2093; neighbours 3 Tb at 2.76–2.83 Å, 2 In at 2.81 Å
S ×2 at 0.0352 0.7500 0.3152; neighbours 5 Tb at 2.81–2.86 Å
S ×2 at 0.7055 0.7500 0.2157; neighbours 4 In at 2.62–3.45 Å, 2 Tb at 2.95 Å
S ×2 at 0.5139 0.7500 0.7105; neighbours 3 In at 2.60–2.70 Å, 2 Tb at 2.90 Å
S ×2 at 0.2035 0.7500 0.6517; neighbours 2 In at 2.52 Å, 2 Tb at 2.72–2.84 Å
S ×2 at 0.5775 0.7500 0.4471; neighbours 4 In at 2.59–2.62 Å
S ×2 at 0.8743 0.2500 0.5076; neighbours 1 In at 2.51 Å, 3 Tb at 2.71–2.77 Å
Volume 439.6 Å³ per formula unit, formation energy -1.363 eV/atom